## Crystal structures (calculated, ±5 kJ/mol per atom)

### YbFe2Si2
Space group I4/mmm (No. 139), 10 atoms in the conventional cell
Cell: a = 3.889 Å, c = 9.764 Å
Yb ×2 at 0.0000 0.0000 0.0000; neighbours 10 Si at 3.01–3.65 Å, 8 Fe at 3.12 Å, 4 Yb at 3.89 Å
Fe ×4 at 0.0000 0.5000 0.2500; neighbours 4 Si at 2.29 Å, 4 Fe at 2.75 Å, 4 Yb at 3.12 Å
Si ×4 at 0.5000 0.5000 0.1259; neighbours 4 Fe at 2.29 Å, 1 Si at 2.46 Å, 5 Yb at 3.01–3.65 Å
Volume 73.8 Å³ per formula unit, formation energy -234 kJ/mol
Same arrangement of atoms: UCu2Si2, GdNi2As2, ErNi2Ge2, HoNi2P2

---

### ZrFe4Si2
Space group P4_2/mnm (No. 136), 14 atoms in the conventional cell
Cell: a = 6.913 Å, c = 3.765 Å
Zr ×2 at 0.0000 0.0000 0.0000; neighbours 6 Si at 2.78–2.82 Å, 12 Fe at 3.00–3.13 Å, 2 Zr at 3.77 Å
Fe ×8 at 0.0923 0.6496 0.5000; neighbours 4 Si at 2.32–3.12 Å, 6 Fe at 2.43–2.55 Å, 3 Zr at 3.00–3.13 Å
Si ×4 at 0.7153 0.2847 0.0000; neighbours 8 Fe at 2.32–3.12 Å, 3 Zr at 2.78–2.82 Å
Volume 90.0 Å³ per formula unit, formation energy -297 kJ/mol
Same arrangement of atoms: LuFe4Ge2, ScFe4Si2, TmFe4Ge2

---

### ZrFe4Si
Space group F-43m (No. 216), 24 atoms in the conventional cell
Cell: a = 6.803 Å
Zr ×4 at 0.0000 0.5000 0.0000; neighbours 12 Fe at 2.82 Å, 4 Si at 2.95 Å
Fe ×16 at 0.1244 0.6244 0.3756; neighbours 6 Fe at 2.39–2.42 Å, 3 Si at 2.82 Å, 3 Zr at 2.82 Å
Si ×4 at 0.2500 0.7500 0.7500; neighbours 12 Fe at 2.82 Å, 4 Zr at 2.95 Å
Volume 78.7 Å³ per formula unit, formation energy -82 kJ/mol
Same arrangement of atoms: CePuFe4, ErPt4In, LuNi4Cd, SmUAl4

---

### Zr3Fe2Si3
Space group Cmcm (No. 63), 32 atoms in the conventional cell
Cell: a = 3.849 Å, b = 10.020 Å, c = 12.949 Å
Zr ×8 at 0.0000 0.0769 0.3857; neighbours 7 Si at 2.75–3.26 Å, 4 Fe at 2.82–3.02 Å, 7 Zr at 3.34–3.85 Å
Zr ×4 at 0.0000 0.3632 0.2500; neighbours 5 Si at 2.70–3.02 Å, 4 Fe at 3.03 Å, 8 Zr at 3.36–3.85 Å
Fe ×8 at 0.0000 0.2212 0.9188; neighbours 4 Si at 2.27–2.47 Å, 6 Zr at 2.82–3.03 Å, 2 Fe at 2.91 Å
Si ×8 at 0.0000 0.3885 0.4574; neighbours 3 Fe at 2.27–2.32 Å, 1 Si at 2.49 Å, 6 Zr at 2.70–3.26 Å
Si ×4 at 0.5000 0.1648 0.2500; neighbours 2 Fe at 2.47 Å, 7 Zr at 2.75–3.02 Å
Volume 124.8 Å³ per formula unit, formation energy -621 kJ/mol